Lowest-energy products of mixtures of solids, 0 K (calculated)

Ce2O3 + Eu: no products of lower energy found
RuF3 + Fe → Ru + FeF3   -3.73 ± 0.1 eV
PbF4 + BaF2 → BaPbF6   -0.88 ± 0.06 eV
TaF5 + BiF3: no products of lower energy found
Ho2Te3 + Ag: no products of lower energy found
2 HgO + Pu → 2 Hg + PuO2   -8.96 ± 0.1 eV


Rb2O + B2O3 = 2 RbBO2
Formation energies (eV): Rb2O -3.36; B2O3 -13.42; RbBO2 -10.22.
ΔE = 2×(-10.22) − 1×(-3.36) − 1×(-13.42) = -3.66 ± 0.13 eV

ScN + NdN: no products of lower energy found

Er2Te3 + Ru: no products of lower energy found


TiCl4 + Pd: no products of lower energy found

2 EuF2 + FeF2 → Fe + 2 EuF3
Formation energies (eV): EuF2 -12.49; FeF2 -7.40; Fe 0.00; EuF3 -16.67.
ΔE = 1×(0.00) + 2×(-16.67) − 2×(-12.49) − 1×(-7.40) = -0.96 ± 0.18 eV


BeI2 + Pb: no products of lower energy found

3 RbF + Mg ⟶ 2 Rb + RbMgF3
Formation energies (eV): RbF -5.779; Mg 0.000; Rb 0.000; RbMgF3 -17.923.
ΔE = 2×(0.000) + 1×(-17.923) − 3×(-5.779) − 1×(0.000) ≈ -0.59 ± 0.14 eV

MoCl4 + VCl5 ⟶ MoCl6 + VCl3
Formation energies (eV): MoCl4 -4.795; VCl5 -6.212; MoCl6 -5.414; VCl3 -6.119.
ΔE = 1×(-5.414) + 1×(-6.119) − 1×(-4.795) − 1×(-6.212) ≈ -0.53 ± 0.08 eV

NaBr + YBr3: no products of lower energy found

FeCl2 + Mo: no products of lower energy found

28 GeF2 + 3 Re ⟶ 7 Ge3F8 + Re3Ge7
Formation energies (eV): GeF2 -6.4927; Re 0.0000; Ge3F8 -26.2516; Re3Ge7 -0.1751.
ΔE = 7×(-26.2516) + 1×(-0.1751) − 28×(-6.4927) − 3×(0.0000) ≈ -2.14 ± 0.8 eV

16 Cr2Te3 + 24 Pu ⟶ 23 Cr + 3 Cr3Te4 + 12 Pu2Te3
Formation energies (eV): Cr2Te3 -1.770; Pu 0.000; Cr 0.000; Cr3Te4 -2.389; Pu2Te3 -7.236.
ΔE = 23×(0.000) + 3×(-2.389) + 12×(-7.236) − 16×(-1.770) − 24×(0.000) ≈ -65.68 ± 1.5 eV

MoF6 + SnF4: no products of lower energy found


ScCl3 + UCl6: no products of lower energy found
FeS + Ba -> Fe + BaS   -3.98 ± 0.1 eV
ZnO + Au: no products of lower energy found
Tb2Se3 + W: no products of lower energy found
YbBr3 + CoBr2: no products of lower energy found
Tb2O3 + 2 TiO2 -> Tb2Ti2O7   -1.15 ± 0.18 eV
3 RuF4 + 4 Sm -> 3 Ru + 4 SmF3   -45.49 ± 0.4 eV
In2Se3 + Nd2Se3: no products of lower energy found


SnCl4 + LaCl3: no products of lower energy found
GeF2 + Cd → Ge + CdF2   -79 ± 8 kJ/mol
BF3 + 3 Li → B + 3 LiF   -690 ± 13 kJ/mol
7 Tb2O3 + Tc2O7 → 2 Tb7O12 + 2 TcO2   -348 ± 60 kJ/mol
DyN + Lu → Dy + LuN   -26 ± 20 kJ/mol
5 Rh2Se3 + 10 Bi → Bi2Se3 + 2 RhSe2 + 8 BiRhSe   -328 ± 130 kJ/mol
6 NbBr5 + 10 Tl → Nb3Br8 + 3 NbBr4 + 10 TlBr   -1037 ± 80 kJ/mol
SiF4 + PdF4: no products of lower energy found
MoCl6 + 3 Fe → Mo + 3 FeCl2   -514 ± 19 kJ/mol
RbBr + Ga: no products of lower energy found